Relaxed crystal structure (computed, ±0.05 eV/atom)

### BaSiC
Space group P2_1/c (No. 14), 24 atoms in the conventional cell
Cell: a = 5.777 Å, b = 9.093 Å, c = 12.354 Å, β = 115.84 °
Ba ×4 at 0.2984 0.0288 0.6610
Ba ×4 at 0.7897 0.1371 0.0551
Si ×4 at 0.7373 0.6686 0.1234
Si ×4 at 0.8991 0.1761 0.8155
C ×4 at 0.9579 0.6929 0.0421
C ×4 at 0.7924 0.8230 0.0210
Volume 73.0 Å³ per formula unit, formation energy 0.006 eV/atom